# Ternary oxides from P2O5 and oxides of the 3d metals (computed, ±2 kcal/mol)

element  reaction                energy per formula unit of product (kcal/mol)
Sc       Sc2O3 + P2O5 → 2 ScPO4  −47
Cr       Cr2O3 + P2O5 → 2 CrPO4  −26
Fe       Fe2O3 + P2O5 → 2 FePO4  −26


# Ternary oxides from P2O5 and oxides of group 3

| element | reaction | reaction energy per formula unit formed (kcal/mol) |
| --- | --- | --- |
| Sc | Sc2O3 + P2O5 ⟶ 2 ScPO4 | -47 |
| Y | Y2O3 + P2O5 ⟶ 2 YPO4 | -64 |
| La | La2O3 + P2O5 ⟶ 2 LaPO4 | -76 |


# Ternary oxides from Al2O3 and oxides of the pnictogens

element  reaction                  reaction energy per formula unit formed (kcal/mol)  change in volume (%)
P        P2O5 + Al2O3 → 2 AlPO4    -34                                                 25.2
As       As2O5 + Al2O3 → 2 AlAsO4  -13                                                 29.0
Sb       Sb2O5 + Al2O3 → 2 AlSbO4  -15                                                 -0.1